## Relaxed crystal structures (computed, ±0.05 eV/atom)

Na2Ni3H2P2O10
Space group C2/m (No. 12), 38 atoms in the conventional cell
Cell: a = 14.175 Å, b = 5.661 Å, c = 4.910 Å, β = 104.07 °
Na ×4 at 0.7323 0.5000 0.7872
Ni ×2 at 0.5000 0.5000 0.5000
Ni ×4 at 0.0000 0.2679 0.0000
P ×4 at 0.8745 0.5000 0.4040
H ×4 at 0.6425 0.5000 0.2533
O ×4 at 0.5947 0.0000 0.2702
O ×8 at 0.5877 0.7749 0.7166
O ×4 at 0.5720 0.5000 0.2103
O ×4 at 0.7640 0.5000 0.3070
Volume 191.1 Å³ per formula unit, formation energy -1.969 eV/atom

Na2NiH2P2O6
Space group Pnma (No. 62), 52 atoms in the conventional cell
Cell: a = 11.925 Å, b = 5.349 Å, c = 9.035 Å
Na ×4 at 0.0936 0.7500 0.2231
Na ×4 at 0.7215 0.7500 0.6780
Ni ×4 at 0.8376 0.7500 0.3644
P ×4 at 0.9819 0.2500 0.3766
P ×4 at 0.8153 0.7500 0.0011
H ×4 at 0.9322 0.7500 0.0139
H ×4 at 0.9190 0.2500 0.5060
O ×8 at 0.9478 0.4833 0.2903
O ×4 at 0.7663 0.7500 0.1564
O ×8 at 0.7130 0.4871 0.4157
O ×4 at 0.8955 0.7500 0.5784
Volume 144.1 Å³ per formula unit, formation energy -1.929 eV/atom

NaNi2H3S2O10
Space group P1 (No. 1), 18 atoms in the conventional cell
Cell: a = 5.434 Å, b = 5.904 Å, c = 7.339 Å, α = 72.69 °, β = 72.73 °, γ = 87.04 °
Na ×1 at 0.5126 0.4775 0.0188
Ni ×1 at 0.0166 0.4916 0.4748
Ni ×1 at 0.0069 0.0085 0.4798
H ×1 at 0.9250 0.1395 0.8170
H ×1 at 0.0696 0.6887 0.8677
H ×1 at 0.0907 0.8667 0.1550
S ×1 at 0.3727 0.1066 0.7285
S ×1 at 0.6288 0.9059 0.2564
O ×1 at 0.8732 0.3031 0.3499
O ×1 at 0.9287 0.6054 0.8543
O ×1 at 0.0525 0.1731 0.6833
O ×1 at 0.5339 0.6828 0.2516
O ×1 at 0.2901 0.8875 0.8990
O ×1 at 0.7153 0.0815 0.0598
O ×1 at 0.4190 0.3086 0.7894
O ×1 at 0.9697 0.8219 0.2905
O ×1 at 0.1630 0.3083 0.2832
O ×1 at 0.9596 0.6917 0.6431
Volume 214.5 Å³ per formula unit, formation energy -0.989 eV/atom

Na2NiH8S2O12
Space group P2_1/c (No. 14), 50 atoms in the conventional cell
Cell: a = 7.310 Å, b = 6.159 Å, c = 13.260 Å, β = 99.03 °
Na ×4 at 0.3441 0.4234 0.3808
Ni ×2 at 0.5000 0.5000 0.0000
H ×4 at 0.8810 0.2207 0.6493
H ×4 at 0.9660 0.2291 0.3099
H ×4 at 0.7013 0.3540 0.1858
H ×4 at 0.9646 0.7126 0.0740
S ×4 at 0.2604 0.2460 0.1281
O ×4 at 0.6223 0.8847 0.9292
O ×4 at 0.0711 0.2351 0.5741
O ×4 at 0.7912 0.2631 0.6926
O ×4 at 0.3325 0.9739 0.5922
O ×4 at 0.4756 0.4328 0.8643
O ×4 at 0.0772 0.2263 0.3606
Volume 294.8 Å³ per formula unit, formation energy -1.103 eV/atom

Na2NiH8S2O12
Space group P2_1/c (No. 14), 50 atoms in the conventional cell
Cell: a = 5.452 Å, b = 8.119 Å, c = 10.970 Å, β = 99.97 °
Na ×4 at 0.8761 0.0726 0.6369
Ni ×2 at 0.0000 0.0000 0.0000
H ×4 at 0.2306 0.9457 0.8207
H ×4 at 0.2206 0.1373 0.8438
H ×4 at 0.3226 0.3073 0.6383
H ×4 at 0.2334 0.2222 0.5144
S ×4 at 0.6240 0.2860 0.8636
O ×4 at 0.6432 0.2690 0.7308
O ×4 at 0.7911 0.4153 0.9207
O ×4 at 0.6803 0.1275 0.9281
O ×4 at 0.3612 0.3275 0.8703
O ×4 at 0.1210 0.0362 0.8367
O ×4 at 0.1724 0.2875 0.5775
Volume 239.1 Å³ per formula unit, formation energy -1.513 eV/atom

NaNi2H3Se2O10
Space group Cm (No. 8), 36 atoms in the conventional cell
Cell: a = 8.828 Å, b = 6.225 Å, c = 7.456 Å, β = 114.57 °
Na ×2 at 0.9987 0.5000 0.4980
Ni ×4 at 0.2472 0.7471 0.0011
H ×2 at 0.1842 0.5000 0.2211
H ×2 at 0.8072 0.5000 0.7695
H ×2 at 0.9768 0.5000 0.9824
Se ×2 at 0.4126 0.5000 0.7076
Se ×2 at 0.5849 0.5000 0.2913
O ×2 at 0.1493 0.5000 0.0794
O ×2 at 0.8442 0.5000 0.9127
O ×2 at 0.2664 0.5000 0.4884
O ×2 at 0.7309 0.5000 0.5112
O ×2 at 0.3198 0.5000 0.8623
O ×2 at 0.6801 0.5000 0.1387
O ×4 at 0.0289 0.2161 0.7489
O ×4 at 0.9693 0.7835 0.2496
Volume 186.3 Å³ per formula unit, formation energy -1.212 eV/atom

## Relaxed crystal structures (±0.07 eV per atom)

### Na2NiH4Se2O10
Space group P-1 (No. 2), 19 atoms in the conventional cell
Cell: a = 5.459 Å, b = 5.899 Å, c = 7.116 Å, α = 108.62 °, β = 98.68 °, γ = 107.36 °
Na ×2 at 0.3404 0.7166 0.2505
Ni ×1 at 0.0000 0.0000 0.0000
H ×2 at 0.8603 0.8748 0.6112
H ×2 at 0.0836 0.1504 0.7055
Se ×2 at 0.3313 0.6694 0.7617
O ×2 at 0.0823 0.6664 0.8688
O ×2 at 0.6039 0.7754 0.9512
O ×2 at 0.3499 0.8343 0.6180
O ×2 at 0.2861 0.3693 0.6294
O ×2 at 0.9290 0.0389 0.7299
Volume 199.5 Å³ per formula unit, formation energy -24.56 eV per formula unit

### Na2NiH4Se2O10
Space group P1 (No. 1), 19 atoms in the conventional cell
Cell: a = 6.020 Å, b = 6.428 Å, c = 6.941 Å, α = 97.35 °, β = 96.97 °, γ = 101.21 °
Na ×1 at 0.5694 0.0053 0.3005
Na ×1 at 0.4306 0.0129 0.7883
Ni ×1 at 0.0002 0.0059 0.0446
H ×1 at 0.9379 0.8295 0.6419
H ×1 at 0.0644 0.1806 0.4467
H ×1 at 0.4659 0.3743 0.2468
H ×1 at 0.4826 0.4035 0.3559
Se ×1 at 0.9507 0.2950 0.7305
Se ×1 at 0.0517 0.7164 0.3582
O ×1 at 0.0588 0.0774 0.7978
O ×1 at 0.9400 0.9322 0.2904
O ×1 at 0.2304 0.8898 0.0544
O ×1 at 0.7707 0.1230 0.0342
O ×1 at 0.6931 0.1863 0.6159
O ×1 at 0.3085 0.8286 0.4730
O ×1 at 0.1106 0.3193 0.5359
O ×1 at 0.8932 0.6904 0.5533
O ×1 at 0.5448 0.6252 0.8084
O ×1 at 0.4964 0.5043 0.9234
Volume 258.3 Å³ per formula unit, formation energy -16.21 eV per formula unit

### Na4NiW6H38O40
Space group P-1 (No. 2), 89 atoms in the conventional cell
Cell: a = 7.964 Å, b = 10.471 Å, c = 12.096 Å, α = 68.76 °, β = 71.40 °, γ = 83.34 °
Na ×2 at 0.7833 0.8592 0.4124
Na ×2 at 0.6017 0.8674 0.1813
Ni ×1 at 0.0000 0.5000 0.0000
H ×2 at 0.7932 0.5458 0.2044
H ×2 at 0.0644 0.2358 0.0535
H ×2 at 0.6721 0.5613 0.9767
H ×2 at 0.7505 0.8069 0.6650
H ×2 at 0.5578 0.7860 0.6766
H ×2 at 0.1330 0.7360 0.4791
H ×2 at 0.0548 0.6705 0.4113
H ×2 at 0.9084 0.9487 0.1529
H ×2 at 0.9780 0.7999 0.1719
H ×2 at 0.4256 0.8317 0.4454
H ×2 at 0.4373 0.9880 0.3760
H ×2 at 0.6490 0.5920 0.5680
H ×2 at 0.7900 0.5732 0.4531
H ×2 at 0.6591 0.8000 0.9664
H ×2 at 0.7371 0.9460 0.9144
H ×2 at 0.2668 0.8236 0.1507
H ×2 at 0.2223 0.8562 0.2688
H ×2 at 0.5103 0.5722 0.2658
H ×2 at 0.5932 0.6053 0.3539
W ×2 at 0.8542 0.2636 0.2787
W ×2 at 0.7036 0.2730 0.0516
W ×2 at 0.8634 0.5013 0.7683
O ×2 at 0.8957 0.4895 0.1790
O ×2 at 0.9619 0.2934 0.0769
O ×2 at 0.7673 0.4953 0.9633
O ×2 at 0.6575 0.2927 0.2097
O ×2 at 0.8461 0.3105 0.8777
O ×2 at 0.9100 0.6914 0.7324
O ×2 at 0.7326 0.2877 0.4176
O ×2 at 0.8808 0.0883 0.3185
O ×2 at 0.7206 0.0969 0.0896
O ×2 at 0.4920 0.3105 0.0343
O ×2 at 0.6550 0.5230 0.7468
O ×2 at 0.9983 0.4714 0.6351
O ×2 at 0.6589 0.8460 0.6249
O ×2 at 0.0715 0.7581 0.4168
O ×2 at 0.8848 0.8550 0.2074
O ×2 at 0.5004 0.9025 0.3759
O ×2 at 0.6814 0.6221 0.4784
O ×2 at 0.7401 0.8552 0.9764
O ×2 at 0.3003 0.8856 0.1831
O ×2 at 0.6017 0.6252 0.2672
Volume 891.1 Å³ per formula unit, formation energy -134.86 eV per formula unit

### Na3NpH2O6
Space group Fdd2 (No. 43), 96 atoms in the conventional cell
Cell: a = 5.838 Å, b = 20.156 Å, c = 10.449 Å
Na ×8 at 0.0000 0.5000 0.3662
Na ×16 at 0.4762 0.4115 0.2084
Np ×8 at 0.0000 0.5000 0.0287
H ×16 at 0.9194 0.3959 0.2006
O ×16 at 0.3426 0.4436 0.4011
O ×16 at 0.2598 0.4442 0.0327
O ×16 at 0.8528 0.4395 0.1876
Volume 153.7 Å³ per formula unit, formation energy -24.46 eV per formula unit

### Na6Np2H10S4O25
Space group P1 (No. 1), 47 atoms in the conventional cell
Cell: a = 6.892 Å, b = 7.662 Å, c = 10.798 Å, α = 91.01 °, β = 90.65 °, γ = 91.07 °
Na ×1 at 0.9958 0.9902 0.5101
Na ×1 at 0.7504 0.9789 0.2176
Na ×1 at 0.5378 0.6666 0.9558
Na ×1 at 0.4983 0.0023 0.4954
Na ×1 at 0.2670 0.0180 0.7872
Na ×1 at 0.0714 0.3109 0.0382
Np ×1 at 0.7525 0.3598 0.6970
Np ×1 at 0.2421 0.6324 0.3118
H ×1 at 0.0242 0.7132 0.6714
H ×1 at 0.9274 0.8338 0.7664
H ×1 at 0.6011 0.8336 0.7325
H ×1 at 0.4651 0.7082 0.6580
H ×1 at 0.5556 0.2951 0.3346
H ×1 at 0.4345 0.1746 0.2477
H ×1 at 0.1772 0.6362 0.9294
H ×1 at 0.1885 0.4914 0.8297
H ×1 at 0.1023 0.1468 0.2719
H ×1 at 0.9760 0.2712 0.3469
S ×1 at 0.7497 0.6293 0.4112
S ×1 at 0.7533 0.0865 0.9085
S ×1 at 0.2484 0.3642 0.5964
S ×1 at 0.2554 0.9077 0.1004
O ×1 at 0.9867 0.1503 0.3218
O ×1 at 0.9277 0.1628 0.8457
O ×1 at 0.9016 0.5636 0.3284
O ×1 at 0.7928 0.5830 0.5396
O ×1 at 0.7382 0.8200 0.4029
O ×1 at 0.7557 0.1848 0.5782
O ×1 at 0.7479 0.5312 0.8171
O ×1 at 0.7640 0.1361 0.0392
O ×1 at 0.7459 0.8961 0.8901
O ×1 at 0.5650 0.5455 0.3695
O ×1 at 0.5831 0.1641 0.8450
O ×1 at 0.5280 0.1730 0.3156
O ×1 at 0.4847 0.8298 0.6816
O ×1 at 0.4279 0.8243 0.1591
O ×1 at 0.4307 0.4503 0.6394
O ×1 at 0.2249 0.5194 0.9152
O ×1 at 0.2620 0.1740 0.6041
O ×1 at 0.2011 0.4130 0.4701
O ×1 at 0.2591 0.0961 0.1248
O ×1 at 0.2409 0.4570 0.1963
O ×1 at 0.2411 0.8104 0.4286
O ×1 at 0.2579 0.8696 0.9671
O ×1 at 0.0957 0.4272 0.6815
O ×1 at 0.0829 0.8261 0.1584
O ×1 at 0.0228 0.8328 0.7009
Volume 570.0 Å³ per formula unit, formation energy -89.77 eV per formula unit

### NaNpH2SeO7
Space group C2/c (No. 15), 192 atoms in the conventional cell
Cell: a = 18.611 Å, b = 5.692 Å, c = 24.130 Å, β = 102.93 °
Na ×8 at 0.2860 0.7349 0.0756
Na ×4 at 0.0000 0.6356 0.2500
Na ×4 at 0.0000 0.5000 0.0000
Np ×8 at 0.0403 0.9873 0.1376
Np ×8 at 0.3006 0.9785 0.3095
H ×8 at 0.2370 0.7721 0.4081
H ×8 at 0.1448 0.6397 0.4479
H ×8 at 0.3200 0.8342 0.4353
H ×8 at 0.1138 0.6279 0.3843
Se ×8 at 0.1038 0.9668 0.0008
Se ×8 at 0.8953 0.1815 0.2151
O ×8 at 0.0157 0.7325 0.3540
O ×8 at 0.0615 0.8441 0.0463
O ×8 at 0.0831 0.9591 0.2415
O ×8 at 0.6016 0.2456 0.5050
O ×8 at 0.1522 0.7455 0.1573
O ×8 at 0.1892 0.8855 0.0119
O ×8 at 0.2555 0.7086 0.2746
O ×8 at 0.2770 0.8825 0.4065
O ×8 at 0.3173 0.6237 0.1707
O ×8 at 0.8881 0.4244 0.2501
O ×8 at 0.4018 0.7493 0.3659
O ×8 at 0.9375 0.1322 0.0622
O ×8 at 0.9594 0.2351 0.1808
O ×8 at 0.1595 0.6045 0.4125
Volume 155.7 Å³ per formula unit, formation energy -22.25 eV per formula unit

### NaH8O5
Space group C2/c (No. 15), 112 atoms in the conventional cell
Cell: a = 14.220 Å, b = 6.437 Å, c = 11.208 Å, β = 118.43 °
Na ×8 at 0.2004 0.4950 0.9317
H ×8 at 0.8815 0.2356 0.9284
H ×8 at 0.9185 0.1291 0.0681
H ×8 at 0.0782 0.7612 0.7103
H ×8 at 0.0565 0.5245 0.6667
H ×8 at 0.0214 0.1956 0.8752
H ×8 at 0.0682 0.3218 0.0139
H ×8 at 0.7615 0.6341 0.8100
H ×8 at 0.6449 0.5891 0.7891
O ×8 at 0.0199 0.9793 0.6993
O ×8 at 0.8556 0.1943 0.9901
O ×8 at 0.6135 0.1286 0.7066
O ×8 at 0.0410 0.3376 0.9170
O ×8 at 0.7133 0.6601 0.8470
Volume 112.8 Å³ per formula unit, formation energy -16.38 eV per formula unit

### NaH9O5
Space group P1 (No. 1), 30 atoms in the conventional cell
Cell: a = 4.096 Å, b = 8.155 Å, c = 9.260 Å, α = 111.05 °, β = 102.04 °, γ = 99.50 °
Na ×1 at 0.7079 0.3389 0.2698
Na ×1 at 0.3456 0.7338 0.8632
H ×1 at 0.6718 0.9458 0.1756
H ×1 at 0.0237 0.1267 0.6120
H ×1 at 0.7262 0.0101 0.6538
H ×1 at 0.0883 0.5364 0.0913
H ×1 at 0.9447 0.6840 0.2036
H ×1 at 0.3115 0.4076 0.8451
H ×1 at 0.5414 0.5049 0.0249
H ×1 at 0.2497 0.0285 0.0749
H ×1 at 0.2392 0.9798 0.7115
H ×1 at 0.4766 0.0264 0.8872
H ×1 at 0.1311 0.1324 0.3133
H ×1 at 0.3772 0.6126 0.3586
H ×1 at 0.6245 0.4969 0.7097
H ×1 at 0.6898 0.6309 0.6301
H ×1 at 0.7186 0.7579 0.4646
H ×1 at 0.7802 0.9364 0.3460
H ×1 at 0.2817 0.2871 0.4815
H ×1 at 0.5192 0.2360 0.6853
O ×1 at 0.8294 0.8999 0.2428
O ×1 at 0.8568 0.0047 0.5756
O ×1 at 0.9757 0.5612 0.1779
O ×1 at 0.3221 0.4973 0.9552
O ×1 at 0.4823 0.0359 0.0676
O ×1 at 0.4613 0.9751 0.7694
O ×1 at 0.2255 0.2638 0.3648
O ×1 at 0.7543 0.6223 0.7339
O ×1 at 0.6044 0.6298 0.4281
O ×1 at 0.3483 0.3007 0.6693
Volume 136.2 Å³ per formula unit, formation energy -17.81 eV per formula unit